Crystal structure (calculated, machine-learned potential, ±3 kJ/mol per atom)

### Na2TlGaF6
Space group Fm-3m (No. 225), 40 atoms in the conventional cell
Cell: a = 8.839 Å
Na ×8 at 0.7500 0.7500 0.2500
Tl ×4 at 0.0000 0.0000 0.0000; neighbours 6 F at 2.54 Å
Ga ×4 at 0.5000 0.0000 0.0000; neighbours 6 F at 1.88 Å
F ×24 at 0.7122 0.0000 0.0000; neighbours 1 Ga at 1.88 Å, 1 Tl at 2.54 Å
Volume 172.6 Å³ per formula unit, formation energy -2453 kJ/mol